Median bond lengths in relaxed crystals (calculated, from a machine-learned potential)

As(III)–Cl: neighbours 6; average length, median 2.46 Å; average length, middle 80% 2.45–2.48 Å; crystals 17; example K3AsCl6.